# Crystal structure (computed, machine-learned potential, ±0.03 eV per atom)

### NaCeV4O12
Space group Cm (No. 8), 36 atoms in the conventional cell
Cell: a = 9.984 Å, b = 6.416 Å, c = 7.846 Å, β = 91.49 °
Na ×2 at 0.4721 0.5000 0.5306; neighbours 6 O at 2.34–2.76 Å
Ce ×2 at 0.9422 0.5000 0.9982; neighbours 8 O at 2.40–2.51 Å
V ×4 at 0.2154 0.7434 0.7729; neighbours 5 O at 1.65–2.28 Å
V ×4 at 0.2030 0.7497 0.2883; neighbours 5 O at 1.64–2.60 Å
O ×4 at 0.0511 0.7396 0.7952; neighbours 1 V at 1.65 Å, 1 Ce at 2.48 Å, 1 Na at 2.76 Å
O ×4 at 0.0548 0.2625 0.1902; neighbours 1 V at 1.65 Å, 1 Ce at 2.40 Å
O ×2 at 0.7916 0.5000 0.7364; neighbours 2 V at 1.84 Å, 1 Ce at 2.51 Å
O ×2 at 0.2763 0.5000 0.6871; neighbours 2 V at 1.81 Å, 1 Na at 2.34 Å
O ×2 at 0.2887 0.5000 0.2918; neighbours 2 V at 1.82 Å, 1 Na at 2.59 Å
O ×2 at 0.7869 0.5000 0.2386; neighbours 2 V at 1.86 Å, 1 Ce at 2.47 Å
O ×4 at 0.2755 0.7220 0.9730; neighbours 2 V at 1.67–2.60 Å, 1 Ce at 2.44 Å
O ×4 at 0.1671 0.7865 0.4891; neighbours 2 V at 1.64–2.28 Å, 1 Na at 2.41 Å
Volume 251.2 Å³ per formula unit, formation energy -46.02 eV per formula unit